RbF3 polymorphs (computed, machine-learned potential, ±0.6 kcal/mol)

A) P2_12_12_1, 71.4 Å³ per formula unit, energy above the lowest 0.0 kcal/mol
   Rb: 12 F at 2.76–3.40 Å
   F: 4 Rb at 2.76–3.04 Å
   F: 4 Rb at 2.87–3.40 Å
   F: 4 Rb at 2.78–3.39 Å

B) Cm, 72.4 Å³ per formula unit, energy above the lowest 19.5 kcal/mol
   Rb: 11 F at 2.88–3.08 Å
   F: 3 Rb at 2.94–3.08 Å
   F: 4 Rb at 2.88–2.95 Å

C) Cmcm, 76.7 Å³ per formula unit, energy above the lowest 17.5 kcal/mol
   Rb: 12 F at 2.83–3.06 Å
   F: 4 Rb at 2.85–3.02 Å
   F: 4 Rb at 2.83–3.06 Å

D) P1, 72.6 Å³ per formula unit, energy above the lowest 18.6 kcal/mol
   Rb: 11 F at 2.80–3.40 Å
   F: 4 Rb at 2.82–3.40 Å
   F: 4 Rb at 2.95–3.01 Å
   F: 3 Rb at 2.80–2.98 Å